## Polymorphs of MgGa2O4 (calculated, from a machine-learned potential, ±1.1 kcal/mol)

a) Imma, 69.8 Å³ per formula unit, relative energy 0.0 kcal/mol
   Mg: 6 O at 2.03–2.05 Å
   Ga: 4 to 6 O at 1.85–2.00 Å
   O: 2 to 3 Ga at 1.85–2.00 Å, 1 to 2 Mg at 2.03–2.05 Å
b) Cm, 70.3 Å³ per formula unit, relative energy 1.0 kcal/mol
   Mg: 4 to 6 O at 1.94–2.07 Å
   Ga: 4 to 6 O at 1.84–2.05 Å
   O: 2 to 4 Ga at 1.84–2.05 Å, 0 to 2 Mg at 1.94–2.07 Å
c) R3m, 70.8 Å³ per formula unit, relative energy 4.7 kcal/mol
   Mg: 4 to 6 O at 1.93–2.06 Å
   Ga: 4 to 6 O at 1.88–2.05 Å
   O: 0 to 2 Mg at 1.93–2.06 Å, 2 to 4 Ga at 1.88–2.05 Å
d) Fd-3m, 71.7 Å³ per formula unit, relative energy 2.6 kcal/mol
   Mg: 4 O at 1.96 Å
   Ga: 6 O at 1.99 Å
   O: 1 Mg at 1.96 Å, 3 Ga at 1.99 Å

* * *

## Crystal structures (±0.05 eV/atom)

Sr4MgMn2Ga2O11
Space group P1 (No. 1), 20 atoms in the conventional cell
Cell: a = 5.755 Å, b = 5.804 Å, c = 8.586 Å, α = 104.53 °, β = 108.10 °, γ = 99.21 °
Sr ×1 at 0.8846 0.3775 0.7567; neighbours 10 O at 2.52–3.27 Å
Sr ×1 at 0.3927 0.8929 0.7508; neighbours 9 O at 2.45–3.34 Å
Sr ×1 at 0.5969 0.1916 0.2841; neighbours 9 O at 2.47–3.24 Å
Sr ×1 at 0.1951 0.5388 0.2377; neighbours 9 O at 2.43–3.31 Å
Mg ×1 at 0.9322 0.8922 0.2669; neighbours 5 O at 1.95–2.04 Å
Mn ×1 at 0.7712 0.7539 0.5176; neighbours 5 O at 1.91–2.16 Å
Mn ×1 at 0.2366 0.2883 0.5296; neighbours 5 O at 1.92–1.99 Å
Ga ×1 at 0.5052 0.5141 0.9970; neighbours 5 O at 1.86–2.10 Å
Ga ×1 at 0.0357 0.9471 0.9847; neighbours 5 O at 1.86–2.05 Å
O ×1 at 0.8387 0.9066 0.7572; neighbours 1 Ga at 1.86 Å, 1 Mn at 1.91 Å, 4 Sr at 2.54–3.22 Å
O ×1 at 0.4492 0.3278 0.7715; neighbours 1 Ga at 1.86 Å, 1 Mn at 1.99 Å, 3 Sr at 2.45–3.27 Å
O ×1 at 0.6581 0.6413 0.2684; neighbours 1 Mn at 1.93 Å, 1 Mg at 1.97 Å, 1 Ga at 2.10 Å, 4 Sr at 2.55–3.31 Å
O ×1 at 0.9099 0.1310 0.1417; neighbours 1 Ga at 1.90 Å, 1 Mg at 1.95 Å, 2 Sr at 2.43–2.49 Å
O ×1 at 0.3033 0.9923 0.4057; neighbours 1 Mn at 1.94 Å, 1 Mg at 2.00 Å, 3 Sr at 2.52–3.06 Å
O ×1 at 0.0467 0.5401 0.5407; neighbours 2 Mn at 1.96–2.16 Å, 4 Sr at 2.45–2.98 Å
O ×1 at 0.9237 0.0647 0.5024; neighbours 2 Mn at 1.93–1.95 Å, 1 Mg at 2.04 Å, 3 Sr at 2.56–3.34 Å
O ×1 at 0.5064 0.4955 0.5019; neighbours 2 Mn at 1.91–1.92 Å, 4 Sr at 2.47–3.03 Å
O ×1 at 0.2938 0.7422 0.9811; neighbours 2 Ga at 1.94–2.05 Å, 4 Sr at 2.53–2.99 Å
O ×1 at 0.2957 0.2390 0.0233; neighbours 2 Ga at 1.95 Å, 4 Sr at 2.48–3.11 Å
O ×1 at 0.8553 0.6539 0.0310; neighbours 2 Ga at 1.95–2.04 Å, 1 Mg at 2.01 Å, 2 Sr at 2.51–2.57 Å
Volume 254.9 Å³ per formula unit, formation energy -2.578 eV/atom

---

Mg14MoGa
Space group Amm2 (No. 38), 32 atoms in the conventional cell
Cell: a = 10.102 Å, b = 6.134 Å, c = 10.798 Å
Mg ×2 at 0.0000 0.5000 0.6668; neighbours 12 Mg at 3.07–3.19 Å
Mg ×2 at 0.0000 0.0000 0.6659; neighbours 12 Mg at 3.07–3.22 Å
Mg ×4 at 0.5000 0.7503 0.4139; neighbours 8 Mg at 3.01–3.09 Å, 2 Ga at 3.06–3.15 Å, 2 Mo at 3.07–3.14 Å
Mg ×4 at 0.0000 0.7516 0.4186; neighbours 12 Mg at 3.05–3.23 Å
Mg ×8 at 0.2649 0.7453 0.5858; neighbours 1 Mo at 2.95 Å, 1 Ga at 2.98 Å, 10 Mg at 3.01–3.23 Å
Mg ×4 at 0.2574 0.0000 0.3277; neighbours 1 Mo at 3.00 Å, 11 Mg at 3.01–3.20 Å
Mg ×4 at 0.2492 0.5000 0.3320; neighbours 11 Mg at 3.07–3.13 Å, 1 Ga at 3.08 Å
Ga ×2 at 0.5000 0.0000 0.6693; neighbours 10 Mg at 2.98–3.15 Å, 2 Mo at 3.07 Å
Mo ×2 at 0.5000 0.5000 0.6679; neighbours 10 Mg at 2.95–3.14 Å, 2 Ga at 3.07 Å
Volume 334.6 Å³ per formula unit, formation energy 0.089 eV/atom

---

Mg6MoGa
Space group Amm2 (No. 38), 16 atoms in the conventional cell
Cell: a = 4.913 Å, b = 5.843 Å, c = 10.744 Å
Mg ×4 at 0.5000 0.2486 0.4220; neighbours 8 Mg at 2.91–3.05 Å, 2 Ga at 3.03–3.09 Å, 2 Mo at 3.03–3.08 Å
Mg ×4 at 0.0000 0.7607 0.0829; neighbours 8 Mg at 2.80–3.19 Å, 2 Mo at 2.99 Å, 2 Ga at 3.04 Å
Mg ×2 at 0.0000 0.0000 0.3221; neighbours 10 Mg at 2.92–3.19 Å, 2 Mo at 2.92 Å
Mg ×2 at 0.0000 0.5000 0.3240; neighbours 10 Mg at 2.92–3.11 Å, 2 Ga at 2.97 Å
Ga ×2 at 0.5000 0.5000 0.1693; neighbours 2 Mo at 2.92 Å, 10 Mg at 2.97–3.09 Å
Mo ×2 at 0.5000 0.0000 0.1744; neighbours 2 Ga at 2.92 Å, 10 Mg at 2.92–3.08 Å
Volume 154.2 Å³ per formula unit, formation energy 0.161 eV/atom

* * *

### MgGa5
Space group P-6m2 (No. 187), 6 atoms in the conventional cell
Cell: a = 3.056 Å, c = 13.801 Å
Mg ×1 at 0.3333 0.6667 0.0000; neighbours 6 Ga at 2.93 Å, 6 Mg at 3.06 Å
Ga ×2 at 0.0000 0.0000 0.8304; neighbours 3 Ga at 2.86 Å, 3 Mg at 2.93 Å
Ga ×2 at 0.3333 0.6667 0.6674; neighbours 6 Ga at 2.86–2.91 Å
Ga ×1 at 0.0000 0.0000 0.5000; neighbours 6 Ga at 2.91 Å
Volume 111.6 Å³ per formula unit, formation energy 0.017 eV/atom

### NbRhGe
Space group Pnma (No. 62), 12 atoms in the conventional cell
Cell: a = 6.435 Å, b = 3.825 Å, c = 7.400 Å
Nb ×4 at 0.4727 0.7500 0.3214; neighbours 5 Ge at 2.70–2.76 Å, 6 Rh at 2.93–3.04 Å, 6 Nb at 3.28–3.83 Å
Ge ×4 at 0.2385 0.7500 0.6239; neighbours 4 Rh at 2.43–2.50 Å, 5 Nb at 2.70–2.76 Å
Rh ×4 at 0.8561 0.7500 0.5618; neighbours 4 Ge at 2.43–2.50 Å, 2 Rh at 2.81 Å, 6 Nb at 2.93–3.04 Å
Volume 45.5 Å³ per formula unit, formation energy −0.710 eV/atom

### RuAl12
Space group P-43m (No. 215), 52 atoms in the conventional cell
Cell: a = 9.433 Å
Al ×12 at 0.9496 0.6944 0.3056; neighbours 10 Al at 2.75–2.97 Å
Al ×4 at 0.6534 0.6534 0.3466; neighbours 3 Ru at 2.56 Å, 9 Al at 2.71–2.85 Å
Al ×4 at 0.8969 0.8969 0.1031; neighbours 12 Al at 2.75–2.79 Å
Al ×4 at 0.1716 0.1716 0.8284; neighbours 12 Al at 2.71–2.90 Å
Al ×6 at 0.5000 0.5000 0.8484; neighbours 2 Ru at 2.68 Å, 9 Al at 2.75–2.91 Å
Al ×6 at 0.0000 0.0000 0.3605; neighbours 11 Al at 2.63–2.97 Å
Al ×12 at 0.4560 0.1986 0.8014; neighbours 1 Ru at 2.61 Å, 9 Al at 2.71–2.92 Å
Ru ×4 at 0.3886 0.3886 0.6114; neighbours 9 Al at 2.56–2.68 Å, 3 Ru at 2.97 Å
Volume 209.8 Å³ per formula unit, formation energy −0.036 eV/atom

### CoAs
Space group Pnma (No. 62), 8 atoms in the conventional cell
Cell: a = 5.263 Å, b = 3.469 Å, c = 5.808 Å
Co ×4 at 0.9983 0.7500 0.3010; neighbours 6 As at 2.30–2.48 Å, 4 Co at 2.70–2.89 Å
As ×4 at 0.3014 0.7500 0.5874; neighbours 6 Co at 2.30–2.48 Å
Volume 26.5 Å³ per formula unit, formation energy −0.348 eV/atom

### HoPdIn2
Space group I4mm (No. 107), 80 atoms in the conventional cell
Cell: a = 13.570 Å, c = 9.037 Å
Ho ×8 at 0.5000 0.2182 0.1108; neighbours 5 Pd at 3.03–3.87 Å, 9 In at 3.09–3.38 Å, 3 Ho at 3.88–4.04 Å
Ho ×8 at 0.7972 0.2028 0.1241; neighbours 4 Pd at 2.98–3.19 Å, 10 In at 3.14–3.68 Å, 3 Ho at 4.03 Å
Ho ×2 at 0.0000 0.0000 0.5405; neighbours 4 Pd at 3.16 Å, 8 In at 3.23–3.30 Å, 5 Ho at 3.88–4.23 Å
Ho ×2 at 0.5000 0.5000 0.5090; neighbours 4 Pd at 2.92 Å, 8 In at 3.30–3.32 Å, 5 Ho at 4.03–4.23 Å
In ×16 at 0.3504 0.8579 0.8727; neighbours 3 Pd at 2.80–2.82 Å, 4 In at 2.97–3.43 Å, 4 Ho at 3.13–3.19 Å
In ×8 at 0.5000 0.1175 0.6352; neighbours 3 Pd at 2.71–2.77 Å, 6 In at 2.97–3.24 Å, 4 Ho at 3.37–3.68 Å
In ×8 at 0.1319 0.8681 0.7751; neighbours 3 Pd at 2.77–2.85 Å, 6 Ho at 3.09–3.45 Å, 2 In at 3.10 Å
In ×8 at 0.5000 0.3360 0.7809; neighbours 3 Pd at 2.75–2.86 Å, 5 Ho at 3.14–3.38 Å, 5 In at 3.15–3.43 Å
Pd ×4 at 0.5000 0.0000 0.8857; neighbours 8 In at 2.76–2.80 Å, 4 Ho at 3.59–3.87 Å
Pd ×8 at 0.3391 0.6609 0.9662; neighbours 5 In at 2.75–2.85 Å, 5 Ho at 2.98–3.19 Å
Pd ×8 at 0.5000 0.2859 0.4738; neighbours 6 In at 2.71–2.86 Å, 4 Ho at 2.92–3.41 Å
Volume 83.2 Å³ per formula unit, formation energy −0.819 eV/atom

### Sn3Ir2Se3
Space group R-3 (No. 148), 96 atoms in the conventional cell
Cell: a = 12.620 Å, c = 15.488 Å
Sn ×18 at 0.6561 0.1613 0.9937; neighbours 2 Ir at 2.56 Å, 4 Se at 2.67–3.48 Å
Sn ×18 at 0.5440 0.9393 0.6065; neighbours 2 Ir at 2.55–2.57 Å, 4 Se at 2.67–3.49 Å
Ir ×6 at 0.6667 0.3333 0.0877; neighbours 3 Se at 2.52 Å, 3 Sn at 2.56 Å
Ir ×18 at 0.4989 0.4994 0.7556; neighbours 3 Se at 2.50–2.54 Å, 3 Sn at 2.55–2.57 Å
Se ×18 at 0.5022 0.3512 0.4995; neighbours 2 Ir at 2.52 Å, 4 Sn at 2.67–3.48 Å
Se ×18 at 0.6006 0.5491 0.9001; neighbours 2 Ir at 2.50–2.54 Å, 4 Sn at 2.67–3.49 Å
Volume 178.0 Å³ per formula unit, formation energy −0.535 eV/atom

### LiBiSiO4
Space group Pna2_1 (No. 33), 28 atoms in the conventional cell
Cell: a = 9.812 Å, b = 7.136 Å, c = 5.695 Å
Li ×4 at 0.8242 0.0123 0.2536; neighbours 4 O at 1.81–2.07 Å
Si ×4 at 0.9104 0.2454 0.7386; neighbours 4 O at 1.61–1.65 Å
Bi ×4 at 0.8276 0.5115 0.2922; neighbours 5 O at 2.12–2.92 Å
O ×4 at 0.9245 0.7756 0.2575; neighbours 1 Si at 1.63 Å, 1 Li at 1.95 Å, 1 Bi at 2.12 Å
O ×4 at 0.8322 0.1633 0.9736; neighbours 1 Si at 1.65 Å, 1 Li at 1.93 Å, 1 Bi at 2.17 Å
O ×4 at 0.8356 0.1227 0.5383; neighbours 1 Si at 1.61 Å, 1 Li at 1.81 Å, 1 Bi at 2.30 Å
O ×4 at 0.8806 0.4670 0.6921; neighbours 1 Si at 1.63 Å, 1 Li at 2.07 Å, 2 Bi at 2.36–2.92 Å
Volume 99.7 Å³ per formula unit, formation energy −2.264 eV/atom

### Cs3Nb2Se11
Space group P2_1/c (No. 14), 64 atoms in the conventional cell
Cell: a = 12.508 Å, b = 8.460 Å, c = 20.102 Å, β = 104.51 °
Cs ×4 at 0.0033 0.6724 0.3389; neighbours 12 Se at 3.56–4.45 Å
Cs ×4 at 0.5475 0.3425 0.6412; neighbours 10 Se at 3.51–4.42 Å
Cs ×4 at 0.2342 0.8162 0.6197; neighbours 11 Se at 3.48–4.50 Å
Nb ×4 at 0.8003 0.7316 0.5054; neighbours 7 Se at 2.34–2.96 Å
Nb ×4 at 0.7094 0.8537 0.6608; neighbours 7 Se at 2.34–3.00 Å
Se ×4 at 0.0028 0.6351 0.5151; neighbours 1 Se at 2.36 Å, 1 Nb at 2.62 Å, 3 Cs at 3.48–3.94 Å
Se ×4 at 0.8975 0.7341 0.6556; neighbours 1 Se at 2.36 Å, 2 Nb at 2.59–2.96 Å, 3 Cs at 3.65–4.50 Å
Se ×4 at 0.7347 0.0014 0.5478; neighbours 1 Se at 2.36 Å, 2 Nb at 2.64–2.68 Å, 3 Cs at 3.81–4.45 Å
Se ×4 at 0.7525 0.4429 0.5280; neighbours 1 Se at 2.37 Å, 1 Nb at 2.58 Å, 3 Cs at 3.65–3.92 Å
Se ×4 at 0.7952 0.5998 0.7220; neighbours 1 Se at 2.36 Å, 1 Nb at 2.57 Å, 4 Cs at 3.60–4.07 Å
Se ×4 at 0.5091 0.9296 0.5935; neighbours 1 Se at 2.35 Å, 1 Nb at 2.61 Å, 2 Cs at 3.62–3.73 Å
Se ×4 at 0.7380 0.7617 0.3862; neighbours 1 Nb at 2.34 Å, 3 Cs at 3.58–3.75 Å
Se ×4 at 0.6242 0.6399 0.5402; neighbours 1 Se at 2.37 Å, 2 Nb at 2.59–3.00 Å, 2 Cs at 3.51–3.74 Å
Se ×4 at 0.9214 0.9856 0.5441; neighbours 1 Se at 2.36 Å, 1 Nb at 2.63 Å, 3 Cs at 3.70–4.09 Å
Se ×4 at 0.5286 0.7671 0.6909; neighbours 1 Se at 2.35 Å, 1 Nb at 2.59 Å, 3 Cs at 3.62–3.78 Å
Se ×4 at 0.7687 0.0674 0.7351; neighbours 1 Nb at 2.34 Å, 4 Cs at 3.61–4.16 Å
Volume 514.8 Å³ per formula unit, formation energy −0.903 eV/atom

* * *

## Polymorphs of LiMg6GaO8 (±2 kcal/mol)

1) P4/mmm, 143.2 Å³ per formula unit, relative energy 0.5 kcal/mol; a = 4.134 Å, c = 8.378 Å
   Li: 6 O at 2.07–2.15 Å
   Mg: 6 O at 2.04–2.21 Å
   Ga: 6 O at 1.98–2.07 Å
   O: 2 to 6 Mg at 2.04–2.21 Å, 0 to 2 Li at 2.07–2.15 Å, 0 to 2 Ga at 1.98–2.07 Å
2) P4/mmm, 145.1 Å³ per formula unit, relative energy 0.0 kcal/mol; a = 4.162 Å, c = 8.375 Å
   Li: 6 O at 2.08–2.30 Å
   Mg: 6 O at 2.00–2.19 Å
   Ga: 6 O at 1.89–2.08 Å
   O: 0 to 2 Ga at 1.89–2.08 Å, 4 to 6 Mg at 2.00–2.19 Å, 0 to 2 Li at 2.08–2.30 Å

* * *

## Mg14QGa, Q = Cr, Mn, Co and Ni, space group P-6m2 (No. 187) (±5 kJ/mol per atom)

compound  a (Å)  c (Å)   volume per formula unit (Å³)  Q–Mg distance (Å)  energy of formation (kJ/mol)
Mg14CrGa  6.274  10.075  343.5                         3.08               71
Mg14MnGa  6.273  10.111  344.6                         3.09               20
Mg14CoGa  6.221  9.923   332.5                         2.96               63
Mg14NiGa  6.217  9.904   331.5                         2.95               8

* * *

## Mg6QGa, Q = Ti, Zr and Hf, space group Amm2 (No. 38)

compound  a (Å)  b (Å)  c (Å)   volume per formula unit (Å³)  formation energy (kJ/mol)
Mg6TiGa   4.940  5.984  10.996  162.5                         21
Mg6ZrGa   4.976  6.012  11.269  168.6                         -17
Mg6HfGa   4.986  5.989  11.187  167.0                         13